Crystal structures (computed, from a machine-learned potential, ±0.7 kcal/mol per atom)

### Ba2MgMnO4
Space group I-4m2 (No. 119), 16 atoms in the conventional cell
Cell: a = 3.431 Å, c = 22.276 Å
Ba ×4 at 0.5000 0.5000 0.8689; neighbours 6 O at 2.47–2.84 Å
Mg ×2 at 0.0000 0.5000 0.7500; neighbours 4 O at 2.08 Å
Mn ×2 at 0.0000 0.0000 0.0000; neighbours 4 O at 2.06 Å
O ×4 at 0.0000 0.5000 0.9485; neighbours 2 Mn at 2.06 Å, 2 Ba at 2.47 Å
O ×4 at 0.5000 0.5000 0.6973; neighbours 2 Mg at 2.08 Å, 4 Ba at 2.84 Å
Volume 131.1 Å³ per formula unit, formation energy −452 kcal/mol

---

### K6MgSb2S8
Space group Cm (No. 8), 34 atoms in the conventional cell
Cell: a = 12.606 Å, b = 10.730 Å, c = 7.885 Å, β = 111.96 °
K ×2 at 0.2754 0.5000 0.0567; neighbours 8 S at 3.14–3.97 Å
K ×2 at 0.8005 0.5000 0.5558; neighbours 7 S at 3.17–3.96 Å
K ×4 at 1.0000 0.7268 0.4125; neighbours 6 S at 3.04–3.47 Å
K ×4 at 0.0269 0.2295 0.0075; neighbours 6 S at 3.08–3.95 Å
Mg ×2 at 0.5673 0.5000 0.6414; neighbours 4 S at 2.36–2.51 Å
Sb ×2 at 0.2431 0.5000 0.5212; neighbours 4 S at 2.33–2.35 Å
Sb ×2 at 0.7734 0.5000 0.0441; neighbours 3 S at 2.36–2.43 Å
S ×2 at 0.9701 0.5000 0.0913; neighbours 1 Sb at 2.36 Å, 6 K at 3.12–3.96 Å
S ×2 at 0.1026 0.5000 0.6491; neighbours 1 Sb at 2.34 Å, 4 K at 3.04–3.60 Å
S ×2 at 0.5336 0.5000 0.3261; neighbours 1 Mg at 2.36 Å, 6 K at 3.07–3.50 Å
S ×2 at 0.4171 0.5000 0.7740; neighbours 1 Sb at 2.35 Å, 1 Mg at 2.48 Å, 3 K at 3.08–3.34 Å
S ×4 at 0.7023 0.3330 0.8219; neighbours 1 Sb at 2.43 Å, 1 Mg at 2.51 Å, 5 K at 3.15–3.97 Å
S ×4 at 0.2419 0.6834 0.3618; neighbours 1 Sb at 2.33 Å, 5 K at 3.22–3.69 Å
Volume 494.6 Å³ per formula unit, formation energy −422 kcal/mol

Crystal structures (±5 kJ/mol per atom)

DyMoO5
Space group P2_1/c (No. 14), 28 atoms in the conventional cell
Cell: a = 5.286 Å, b = 12.370 Å, c = 6.829 Å, β = 117.17 °
Dy ×4 at 0.3451 0.0605 0.7174
Mo ×4 at 0.0878 0.3651 0.6492
O ×4 at 0.5395 0.4425 0.9839
O ×4 at 0.0181 0.9229 0.6558
O ×4 at 0.2896 0.4442 0.5397
O ×4 at 0.2385 0.2388 0.7430
O ×4 at 0.2268 0.6620 0.5818
Volume 99.3 Å³ per formula unit, formation energy -1744 kJ/mol

---

Nd2H13Cl3O20
Space group Cc (No. 9), 152 atoms in the conventional cell
Cell: a = 13.365 Å, b = 6.964 Å, c = 18.559 Å, β = 97.82 °
Nd ×4 at 0.1466 0.9624 0.3988
Nd ×4 at 0.3663 0.4699 0.0977
H ×4 at 0.3075 0.0321 0.2969
H ×4 at 0.2032 0.5502 0.1940
H ×4 at 0.0063 0.6542 0.4445
H ×4 at 0.4682 0.1286 0.0761
H ×4 at 0.4855 0.7265 0.3371
H ×4 at 0.0159 0.2703 0.1234
H ×4 at 0.3435 0.1210 0.4759
H ×4 at 0.1574 0.6404 0.0330
H ×4 at 0.3679 0.9032 0.4836
H ×4 at 0.1412 0.4218 0.0255
H ×4 at 0.2101 0.9695 0.2466
H ×4 at 0.2928 0.4836 0.2511
H ×4 at 0.0275 0.7772 0.5187
Cl ×4 at 0.0059 0.6372 0.2460
Cl ×4 at 0.2136 0.0384 0.5992
Cl ×4 at 0.2799 0.5547 0.9038
O ×4 at 0.2316 0.8361 0.6047
O ×4 at 0.2567 0.3540 0.9046
O ×4 at 0.0861 0.7137 0.2980
O ×4 at 0.4460 0.2940 0.2124
O ×4 at 0.0198 0.1130 0.3565
O ×4 at 0.4905 0.6771 0.0872
O ×4 at 0.4434 0.0147 0.2829
O ×4 at 0.0497 0.5315 0.1919
O ×4 at 0.2357 0.0113 0.2954
O ×4 at 0.2755 0.5309 0.2019
O ×4 at 0.1583 0.1021 0.6553
O ×4 at 0.3265 0.6048 0.8421
O ×4 at 0.3301 0.0014 0.4501
O ×4 at 0.1827 0.5192 0.0533
O ×4 at 0.3077 0.1405 0.6028
O ×4 at 0.1888 0.6647 0.9051
O ×4 at 0.0574 0.7332 0.4718
O ×4 at 0.4286 0.2215 0.0461
O ×4 at 0.1536 0.0808 0.5293
O ×4 at 0.3497 0.5987 0.9689
Volume 427.8 Å³ per formula unit, formation energy -3870 kJ/mol

---

PuO
Space group Fm-3m (No. 225), 8 atoms in the conventional cell
Cell: a = 4.927 Å
Pu ×4 at 0.5000 0.5000 0.0000
O ×4 at 0.0000 0.0000 0.5000
Volume 29.9 Å³ per formula unit, formation energy -540 kJ/mol

---

CaYbZn2
Space group Fm-3m (No. 225), 16 atoms in the conventional cell
Cell: a = 7.284 Å
Ca ×4 at 0.5000 0.0000 0.0000
Yb ×4 at 0.5000 0.5000 0.0000
Zn ×8 at 0.2500 0.2500 0.2500
Volume 96.6 Å³ per formula unit, formation energy -77 kJ/mol

---

NaFeO2
Space group Pna2_1 (No. 33), 16 atoms in the conventional cell
Cell: a = 5.684 Å, b = 7.093 Å, c = 5.354 Å
Na ×4 at 0.9235 0.6222 0.0192
Fe ×4 at 0.5690 0.6266 0.5063
O ×4 at 0.6128 0.1613 0.0875
O ×4 at 0.5449 0.5899 0.1617
Volume 54.0 Å³ per formula unit, formation energy -695 kJ/mol

---

Na4Ni3Sb2O10
Space group C2/m (No. 12), 38 atoms in the conventional cell
Cell: a = 5.238 Å, b = 15.210 Å, c = 5.626 Å, β = 107.03 °
Na ×4 at 0.0000 0.4060 0.0000
Na ×4 at 0.5000 0.3006 0.0000
Ni ×2 at 0.0000 0.5000 0.5000
Ni ×4 at 0.0000 0.3001 0.5000
Sb ×4 at 0.0000 0.1030 0.5000
O ×4 at 0.7182 0.5000 0.6938
O ×8 at 0.2427 0.3985 0.6932
O ×8 at 0.7276 0.3055 0.7082
Volume 214.3 Å³ per formula unit, formation energy -3144 kJ/mol